Lowest-energy products of mixtures of solids, 0 K (computed, machine-learned potential)

EuTe + Pu: no products of lower energy found

VCl5 + CaCl2: no products of lower energy found

10 RbF + 3 Er ⟶ 9 Rb + RbEr3F10
Formation energies (kJ/mol): RbF -557.6; Er 0.0; Rb 0.0; RbEr3F10 -5749.8.
ΔE = 9×(0.0) + 1×(-5749.8) − 10×(-557.6) − 3×(0.0) ≈ -174 ± 40 kJ/mol